Relaxed crystal structures (computed, ±0.07 eV/atom)

Sn2P2O7
Space group P-1 (No. 2), 66 atoms in the conventional cell
Cell: a = 9.076 Å, b = 11.354 Å, c = 11.682 Å, α = 61.58 °, β = 68.88 °, γ = 76.28 °
Sn ×2 at 0.0532 0.8412 0.4869; neighbours 4 O at 2.21–2.28 Å
Sn ×2 at 0.1172 0.8301 0.1709; neighbours 4 O at 2.21–2.30 Å
Sn ×2 at 0.2221 0.5135 0.1455; neighbours 4 O at 2.21–2.32 Å
Sn ×2 at 0.3908 0.1822 0.8131; neighbours 4 O at 2.20–2.35 Å
Sn ×2 at 0.2835 0.4986 0.8341; neighbours 4 O at 2.22–2.32 Å
Sn ×2 at 0.5517 0.8427 0.4886; neighbours 4 O at 2.21–2.40 Å
P ×2 at 0.0213 0.2440 0.0144; neighbours 4 O at 1.50–1.58 Å
P ×2 at 0.1435 0.4245 0.6514; neighbours 4 O at 1.50–1.57 Å
P ×2 at 0.1811 0.9053 0.6835; neighbours 4 O at 1.49–1.58 Å
P ×2 at 0.3131 0.0918 0.3176; neighbours 4 O at 1.50–1.57 Å
P ×2 at 0.3430 0.5719 0.3511; neighbours 4 O at 1.50–1.58 Å
P ×2 at 0.4860 0.7590 0.9839; neighbours 4 O at 1.50–1.57 Å
O ×2 at 0.0931 0.2958 0.6768; neighbours 1 P at 1.50 Å, 1 Sn at 2.30 Å
O ×2 at 0.0196 0.5215 0.6947; neighbours 1 P at 1.51 Å, 1 Sn at 2.28 Å
O ×2 at 0.0676 0.9533 0.5934; neighbours 1 P at 1.56 Å, 2 Sn at 2.21–2.23 Å
O ×2 at 0.0695 0.8235 0.8293; neighbours 2 P at 1.58 Å
O ×2 at 0.1069 0.7219 0.0593; neighbours 1 P at 1.56 Å, 2 Sn at 2.21–2.24 Å
O ×2 at 0.1462 0.1439 0.9775; neighbours 1 P at 1.50 Å, 1 Sn at 2.32 Å
O ×2 at 0.0743 0.3722 0.9879; neighbours 1 P at 1.50 Å, 1 Sn at 2.30 Å
O ×2 at 0.2188 0.5003 0.4933; neighbours 2 P at 1.57 Å
O ×2 at 0.2773 0.3910 0.7198; neighbours 1 P at 1.56 Å, 2 Sn at 2.22–2.25 Å
O ×2 at 0.2328 0.0236 0.6780; neighbours 1 P at 1.49 Å, 1 Sn at 2.40 Å
O ×2 at 0.3083 0.8066 0.6448; neighbours 1 P at 1.51 Å, 1 Sn at 2.28 Å
O ×2 at 0.2626 0.9659 0.3364; neighbours 1 P at 1.50 Å, 1 Sn at 2.28 Å
O ×2 at 0.1900 0.1921 0.3557; neighbours 1 P at 1.50 Å, 1 Sn at 2.28 Å
O ×2 at 0.2394 0.6240 0.2520; neighbours 1 P at 1.56 Å, 2 Sn at 2.21–2.24 Å
O ×2 at 0.3634 0.8627 0.0163; neighbours 1 P at 1.51 Å, 1 Sn at 2.29 Å
O ×2 at 0.4328 0.6413 0.9887; neighbours 1 P at 1.50 Å, 1 Sn at 2.32 Å
O ×2 at 0.4052 0.2925 0.9206; neighbours 1 P at 1.57 Å, 2 Sn at 2.20–2.25 Å
O ×2 at 0.5332 0.5332 0.6772; neighbours 1 P at 1.51 Å, 1 Sn at 2.32 Å
O ×2 at 0.3995 0.1663 0.1619; neighbours 2 P at 1.57 Å
O ×2 at 0.4378 0.0522 0.3968; neighbours 1 P at 1.57 Å, 2 Sn at 2.21–2.25 Å
O ×2 at 0.6034 0.3111 0.6526; neighbours 1 P at 1.50 Å, 1 Sn at 2.35 Å
Volume 164.1 Å³ per formula unit, formation energy -2.122 eV/atom

Na3Sb5O14
Space group Pbam (No. 55), 88 atoms in the conventional cell
Cell: a = 7.130 Å, b = 23.726 Å, c = 7.287 Å
Na ×4 at 0.1953 0.5229 0.5000; neighbours 3 O at 2.29–2.71 Å
Na ×4 at 0.5310 0.6249 0.5000; neighbours 4 O at 2.19–2.64 Å
Na ×4 at 0.7245 0.7035 0.0000; neighbours 6 O at 2.56–2.79 Å
Sb ×4 at 0.4208 0.5589 0.0000; neighbours 6 O at 1.91–2.07 Å
Sb ×4 at 0.9024 0.5611 0.0000; neighbours 6 O at 1.90–2.13 Å
Sb ×8 at 0.1036 0.6449 0.2637; neighbours 6 O at 1.91–2.04 Å
Sb ×4 at 0.8069 0.7412 0.5000; neighbours 6 O at 1.95–2.01 Å
O ×4 at 0.5000 0.5000 0.1775; neighbours 2 Sb at 1.99 Å
O ×4 at 0.1630 0.5189 0.0000; neighbours 3 Sb at 1.95–2.11 Å
O ×8 at 0.9576 0.5710 0.2561; neighbours 2 Sb at 1.92–2.04 Å, 1 Na at 2.71 Å
O ×4 at 0.6635 0.5970 0.0000; neighbours 2 Sb at 1.90–1.95 Å, 1 Na at 2.56 Å
O ×8 at 0.3378 0.6056 0.1974; neighbours 2 Sb at 1.91–1.97 Å, 1 Na at 2.64 Å
O ×4 at 0.1838 0.6194 0.5000; neighbours 2 Sb at 1.91 Å, 2 Na at 2.29–2.48 Å
O ×4 at 0.0222 0.6434 0.0000; neighbours 3 Sb at 2.01–2.13 Å, 1 Na at 2.56 Å
O ×8 at 0.8661 0.6823 0.3149; neighbours 2 Sb at 1.95–1.99 Å, 1 Na at 2.56 Å
O ×8 at 0.2400 0.7146 0.7260; neighbours 2 Sb at 1.92–2.01 Å, 1 Na at 2.79 Å
O ×4 at 0.5437 0.7173 0.5000; neighbours 2 Sb at 1.95 Å, 1 Na at 2.19 Å
Volume 308.2 Å³ per formula unit, formation energy -1.690 eV/atom

NiCr2V3P6O24
Space group P1 (No. 1), 36 atoms in the conventional cell
Cell: a = 8.215 Å, b = 8.222 Å, c = 8.254 Å, α = 62.09 °, β = 62.08 °, γ = 62.14 °
V ×1 at 0.6472 0.6459 0.6439; neighbours 6 O at 1.82–2.00 Å
V ×1 at 0.8569 0.8602 0.8598; neighbours 6 O at 1.90–2.03 Å
V ×1 at 0.3592 0.3555 0.3584; neighbours 6 O at 1.89–2.05 Å
Cr ×1 at 0.9999 0.0000 0.0003; neighbours 6 O at 2.00–2.04 Å
Cr ×1 at 0.5018 0.5014 0.5024; neighbours 6 O at 2.03–2.07 Å
Ni ×1 at 0.1424 0.1435 0.1413; neighbours 6 O at 1.96–2.11 Å
P ×1 at 0.2500 0.5451 0.9509; neighbours 4 O at 1.48–1.59 Å
P ×1 at 0.9529 0.2494 0.5450; neighbours 4 O at 1.48–1.58 Å
P ×1 at 0.5449 0.9519 0.2506; neighbours 4 O at 1.48–1.58 Å
P ×1 at 0.4529 0.0476 0.7525; neighbours 4 O at 1.50–1.55 Å
P ×1 at 0.0481 0.7520 0.4513; neighbours 4 O at 1.49–1.56 Å
P ×1 at 0.7512 0.4536 0.0470; neighbours 4 O at 1.50–1.56 Å
O ×1 at 0.1087 0.3233 0.5056; neighbours 1 P at 1.50 Å, 1 V at 1.91 Å
O ×1 at 0.5012 0.1068 0.3276; neighbours 1 P at 1.51 Å, 1 V at 1.89 Å
O ×1 at 0.3234 0.5015 0.1067; neighbours 1 P at 1.50 Å, 1 V at 1.94 Å
O ×1 at 0.0964 0.7536 0.9355; neighbours 1 P at 1.57 Å, 1 V at 2.01 Å, 1 Cr at 2.03 Å
O ×1 at 0.1826 0.3949 0.9738; neighbours 1 P at 1.48 Å, 1 Ni at 1.96 Å
O ×1 at 0.4100 0.5724 0.7430; neighbours 1 P at 1.59 Å, 1 V at 1.99 Å, 1 Cr at 2.03 Å
O ×1 at 0.9375 0.0955 0.7524; neighbours 1 P at 1.57 Å, 1 V at 2.00 Å, 1 Cr at 2.04 Å
O ×1 at 0.7447 0.4080 0.5720; neighbours 1 P at 1.58 Å, 1 V at 2.00 Å, 1 Cr at 2.03 Å
O ×1 at 0.6069 0.0037 0.8295; neighbours 1 P at 1.50 Å, 1 V at 1.90 Å
O ×1 at 0.5715 0.7442 0.4095; neighbours 1 P at 1.58 Å, 1 V at 1.99 Å, 1 Cr at 2.03 Å
O ×1 at 0.2499 0.0532 0.8998; neighbours 1 P at 1.53 Å, 1 Cr at 2.00 Å, 1 Ni at 2.10 Å
O ×1 at 0.0021 0.8252 0.6069; neighbours 1 P at 1.49 Å, 1 V at 1.94 Å
O ×1 at 0.9802 0.1831 0.3931; neighbours 1 P at 1.48 Å, 1 Ni at 1.96 Å
O ×1 at 0.7523 0.9391 0.0983; neighbours 1 P at 1.56 Å, 1 Cr at 2.02 Å, 1 V at 2.03 Å
O ×1 at 0.4420 0.2511 0.5966; neighbours 1 P at 1.55 Å, 1 Cr at 2.04 Å, 1 V at 2.05 Å
O ×1 at 0.3929 0.9778 0.1845; neighbours 1 P at 1.48 Å, 1 Ni at 1.96 Å
O ×1 at 0.2521 0.5948 0.4385; neighbours 1 P at 1.56 Å, 1 V at 2.03 Å, 1 Cr at 2.06 Å
O ×1 at 0.0533 0.8995 0.2491; neighbours 1 P at 1.53 Å, 1 Cr at 2.00 Å, 1 Ni at 2.11 Å
O ×1 at 0.5942 0.4396 0.2512; neighbours 1 P at 1.56 Å, 1 V at 2.02 Å, 1 Cr at 2.07 Å
O ×1 at 0.8238 0.6096 0.0066; neighbours 1 P at 1.50 Å, 1 V at 1.91 Å
O ×1 at 0.8993 0.2507 0.0533; neighbours 1 P at 1.53 Å, 1 Cr at 2.01 Å, 1 Ni at 2.10 Å
O ×1 at 0.6688 0.5093 0.8885; neighbours 1 P at 1.54 Å, 1 V at 1.84 Å
O ×1 at 0.5096 0.8892 0.6692; neighbours 1 P at 1.54 Å, 1 V at 1.84 Å
O ×1 at 0.8892 0.6676 0.5055; neighbours 1 P at 1.55 Å, 1 V at 1.82 Å
Volume 412.7 Å³ per formula unit, formation energy -2.402 eV/atom

SmUN2
Space group P4/mmm (No. 123), 4 atoms in the conventional cell
Cell: a = 3.496 Å, c = 4.913 Å
Sm ×1 at 0.5000 0.5000 0.5000; neighbours 6 N at 2.46–2.47 Å
U ×1 at 0.0000 0.0000 0.0000; neighbours 6 N at 2.46–2.47 Å
N ×1 at 0.5000 0.5000 0.0000; neighbours 2 Sm at 2.46 Å, 4 U at 2.47 Å
N ×1 at 0.0000 0.0000 0.5000; neighbours 2 U at 2.46 Å, 4 Sm at 2.47 Å
Volume 60.1 Å³ per formula unit, formation energy -1.595 eV/atom
Same arrangement of atoms: CdNiO2, KNaH2, MnGeTe2, AgHoSe2